## Relaxed crystal structure (computed, machine-learned potential, ±0.03 eV/atom)

CeDyS3
Space group Pnma (No. 62), 20 atoms in the conventional cell
Cell: a = 7.352 Å, b = 4.004 Å, c = 15.252 Å
Ce ×4 at 0.3578 0.2500 0.7991
Dy ×4 at 0.7327 0.2500 0.4558
S ×4 at 0.3732 0.7500 0.9388
S ×4 at 0.1494 0.7500 0.7163
S ×4 at 0.4882 0.2500 0.6053
Volume 112.2 Å³ per formula unit, formation energy -2.451 eV/atom